# Relaxed crystal structures (computed, from a machine-learned potential, ±0.03 eV per atom)

Na2AlGaP2SO12
Space group P1 (No. 1), 114 atoms in the conventional cell
Cell: a = 8.421 Å, b = 8.422 Å, c = 21.263 Å, α = 89.87 °, β = 89.89 °, γ = 60.05 °
Na: neighbours 6 to 9 O at 2.27–3.05 Å
Al: neighbours 6 O at 1.81–2.03 Å
Ga: neighbours 6 O at 1.86–2.09 Å
P: neighbours 4 O at 1.51–1.55 Å
S: neighbours 4 O at 1.45–1.48 Å
O: neighbours 0 to 1 S at 1.45–1.48 Å, 0 to 1 Ga at 1.86–2.09 Å, 0 to 1 P at 1.51–1.55 Å, 0 to 2 Na at 2.27–3.05 Å, 0 to 1 Al at 1.81–2.03 Å
Volume 217.8 Å³ per formula unit, formation energy -46.76 eV per formula unit

Na2Ga3Nb5Si6S6O48
Space group P1 (No. 1), 210 atoms in the conventional cell
Cell: a = 8.619 Å, b = 14.947 Å, c = 22.056 Å, α = 89.74 °, β = 89.41 °, γ = 89.71 °
Na: neighbours 5 to 7 O at 2.27–2.98 Å
Nb: neighbours 6 O at 1.80–2.24 Å
Ga: neighbours 5 to 6 O at 1.76–2.34 Å
Si: neighbours 4 O at 1.55–1.69 Å
S: neighbours 4 O at 1.43–1.52 Å
O: neighbours 0 to 1 Si at 1.55–1.69 Å, 0 to 1 Ga at 1.76–2.34 Å, 0 to 1 Na at 2.27–2.98 Å, 0 to 1 S at 1.43–1.52 Å, 0 to 1 Nb at 1.80–2.24 Å
Volume 947.0 Å³ per formula unit, formation energy -163.96 eV per formula unit

Ni3Nd4O10
Space group P2_1/c (No. 14), 34 atoms in the conventional cell
Cell: a = 13.919 Å, b = 5.405 Å, c = 5.398 Å, β = 101.17 °
Nd ×4 at 0.1369 0.5076 0.0185
Nd ×4 at 0.3991 0.9883 0.7164
Ni ×4 at 0.2790 0.0028 0.1301
Ni ×2 at 0.0000 0.5000 0.5000
O ×4 at 0.1355 0.0820 0.0809
O ×4 at 0.5651 0.0604 0.8029
O ×4 at 0.7399 0.2786 0.6579
O ×4 at 0.0247 0.7920 0.7180
O ×4 at 0.6985 0.7765 0.5827
Volume 199.2 Å³ per formula unit, formation energy -46.07 eV per formula unit